Solid-state reactions, energies at 0 K (computed, machine-learned potential)

3 NaCl + AlBr3 → 3 NaBr + AlCl3   -40 ± 7 kJ/mol
2 SrTe + HfS2 → 2 SrS + HfTe2   49 ± 20 kJ/mol

* * *

Lowest-energy products of mixtures of solids, 0 K

NaCl + Mo: no products of lower energy found
AsI3 + 3 Rb = As + 3 RbI   -929 ± 13 kJ/mol
YN + La: no products of lower energy found
Nd2S3 + K = NdS + KNdS2   -116 ± 20 kJ/mol
ZrSe2 + Ho2Se3: no products of lower energy found
AgBr + PdBr2: no products of lower energy found
3 P2S5 + 10 Dy = 6 P + 5 Dy2S3   -5376 ± 100 kJ/mol
Be3N2 + ErN: no products of lower energy found